Relaxed crystal structures (computed, machine-learned potential, ±0.05 eV per atom)

Mg6VSi
Space group Amm2 (No. 38), 16 atoms in the conventional cell
Cell: a = 4.819 Å, b = 6.151 Å, c = 10.536 Å
Mg ×4 at 0.5000 0.2540 0.0837; neighbours 2 V at 2.95–3.15 Å, 8 Mg at 3.01–3.12 Å, 2 Si at 3.03 Å
Mg ×2 at 0.5000 0.5000 0.8339; neighbours 10 Mg at 2.98–3.06 Å, 2 V at 3.08 Å
Mg ×4 at 0.0000 0.2430 0.9130; neighbours 1 Si at 2.86 Å, 2 V at 2.99 Å, 8 Mg at 2.99–3.16 Å
Mg ×2 at 0.0000 0.5000 0.6678; neighbours 10 Mg at 2.98–3.07 Å, 2 Si at 3.08 Å
V ×2 at 0.5000 0.5000 0.3237; neighbours 2 Si at 2.84 Å, 10 Mg at 2.95–3.15 Å
Si ×2 at 0.0000 0.5000 0.1811; neighbours 2 V at 2.84 Å, 8 Mg at 2.86–3.08 Å
Volume 156.2 Å³ per formula unit, formation energy 1.20 eV per formula unit

TlHgCl3
Space group Pnma (No. 62), 20 atoms in the conventional cell
Cell: a = 9.064 Å, b = 4.305 Å, c = 13.830 Å
Tl ×4 at 0.9488 0.2500 0.8327; neighbours 8 Cl at 3.14–3.41 Å
Hg ×4 at 0.6727 0.2500 0.0483; neighbours 6 Cl at 2.38–3.03 Å
Cl ×4 at 0.7713 0.2500 0.2074; neighbours 1 Hg at 2.38 Å, 4 Tl at 3.37–3.41 Å
Cl ×4 at 0.6557 0.2500 0.4850; neighbours 2 Hg at 2.80 Å, 3 Tl at 3.14–3.16 Å
Cl ×4 at 0.5462 0.2500 0.8961; neighbours 3 Hg at 2.40–3.03 Å, 1 Tl at 3.28 Å
Volume 134.9 Å³ per formula unit, formation energy -4.64 eV per formula unit

NdRh2As2
Space group P4/nmm (No. 129), 10 atoms in the conventional cell, origin choice 2
Cell: a = 4.231 Å, c = 9.871 Å
Nd ×2 at 0.2500 0.2500 0.2551; neighbours 9 As at 3.21–3.87 Å, 9 Rh at 3.24–3.60 Å, 4 Nd at 4.23 Å
As ×2 at 0.2500 0.7500 0.5000; neighbours 4 Rh at 2.42 Å, 4 Nd at 3.21 Å
As ×2 at 0.2500 0.2500 0.8627; neighbours 5 Rh at 2.40–2.51 Å, 5 Nd at 3.21–3.87 Å
Rh ×2 at 0.2500 0.7500 0.0000; neighbours 4 As at 2.51 Å, 4 Rh at 2.99 Å, 4 Nd at 3.29 Å
Rh ×2 at 0.2500 0.2500 0.6194; neighbours 5 As at 2.40–2.42 Å, 5 Nd at 3.24–3.60 Å
Volume 88.4 Å³ per formula unit, formation energy -5.12 eV per formula unit
Same arrangement of atoms: NdAu2Al2, PrNi2As2, ThIr2Si2, UPt2Si2

CePdAl
Space group Pmmn (No. 59), 42 atoms in the conventional cell, origin choice 2
Cell: a = 4.201 Å, b = 28.624 Å, c = 7.170 Å
Ce ×4 at 0.7500 0.8414 0.5137; neighbours 6 Pd at 3.00–4.02 Å, 6 Al at 3.24–3.36 Å, 6 Ce at 3.66–4.20 Å
Ce ×2 at 0.7500 0.7500 0.1449; neighbours 6 Pd at 3.00–4.14 Å, 6 Al at 3.26–3.37 Å, 6 Ce at 3.66–4.20 Å
Ce ×4 at 0.2500 0.3732 0.9912; neighbours 6 Pd at 2.87–4.08 Å, 6 Al at 3.22–3.41 Å, 6 Ce at 3.66–4.20 Å
Ce ×4 at 0.2500 0.4666 0.3571; neighbours 6 Pd at 2.97–4.08 Å, 6 Al at 3.25–3.36 Å, 6 Ce at 3.50–4.20 Å
Al ×4 at 0.2500 0.5348 0.9894; neighbours 4 Pd at 2.58–2.74 Å, 3 Al at 2.89 Å, 5 Ce at 3.25–3.37 Å
Al ×4 at 0.2500 0.9160 0.3413; neighbours 4 Pd at 2.62–2.82 Å, 1 Al at 2.89 Å, 7 Ce at 3.24–3.41 Å
Al ×2 at 0.2500 0.7500 0.4918; neighbours 4 Pd at 2.67–2.81 Å, 2 Al at 2.85 Å, 6 Ce at 3.26–3.36 Å
Al ×4 at 0.7500 0.2001 0.1636; neighbours 4 Pd at 2.67–2.88 Å, 2 Al at 2.85 Å, 6 Ce at 3.22–3.37 Å
Pd ×4 at 0.7500 0.5402 0.2112; neighbours 5 Al at 2.58–2.64 Å, 6 Ce at 2.87–4.08 Å
Pd ×4 at 0.2500 0.6036 0.7242; neighbours 3 Al at 2.74–2.88 Å, 6 Ce at 2.97–3.03 Å
Pd ×4 at 0.7500 0.3220 0.7755; neighbours 3 Al at 2.81–2.85 Å, 6 Ce at 2.99 Å
Pd ×2 at 0.7500 0.7500 0.7227; neighbours 6 Al at 2.67 Å, 6 Ce at 3.02–4.14 Å
Volume 61.6 Å³ per formula unit, formation energy -2.58 eV per formula unit

SrUS2
Space group P1 (No. 1), 16 atoms in the conventional cell
Cell: a = 8.067 Å, b = 8.068 Å, c = 9.010 Å, α = 116.53 °, β = 116.50 °, γ = 90.02 °
Sr ×1 at 0.3852 0.2584 0.3162; neighbours 5 S at 2.88–2.97 Å
Sr ×1 at 0.9418 0.6150 0.6835; neighbours 5 S at 2.88–2.97 Å
Sr ×1 at 0.9326 0.0579 0.3161; neighbours 5 S at 2.88–2.97 Å
Sr ×1 at 0.7420 0.0678 0.6841; neighbours 5 S at 2.88–2.97 Å
U ×1 at 0.5042 0.6947 0.8110; neighbours 5 S at 2.75–2.96 Å
U ×1 at 0.3058 0.1163 0.8104; neighbours 5 S at 2.75–2.96 Å
U ×1 at 0.3055 0.6938 0.1892; neighbours 5 S at 2.75–2.96 Å
U ×1 at 0.8838 0.4955 0.1895; neighbours 5 S at 2.75–2.96 Å
S ×1 at 0.5559 0.6612 0.5118; neighbours 2 U at 2.80–2.84 Å, 3 Sr at 2.88–2.97 Å
S ×1 at 0.6814 0.1055 0.9925; neighbours 3 U at 2.75–2.96 Å, 2 Sr at 2.91 Å
S ×1 at 0.3085 0.8869 0.9911; neighbours 3 U at 2.75–2.96 Å, 2 Sr at 2.91 Å
S ×1 at 0.1498 0.4442 0.4882; neighbours 2 U at 2.80–2.84 Å, 3 Sr at 2.88–2.97 Å
S ×1 at 0.9565 0.8506 0.5119; neighbours 2 U at 2.80–2.83 Å, 3 Sr at 2.88–2.97 Å
S ×1 at 0.8946 0.6900 0.0080; neighbours 3 U at 2.75–2.96 Å, 2 Sr at 2.91 Å
S ×1 at 0.3393 0.0439 0.4882; neighbours 2 U at 2.80–2.83 Å, 3 Sr at 2.88–2.97 Å
S ×1 at 0.1130 0.3182 0.0083; neighbours 3 U at 2.75–2.96 Å, 2 Sr at 2.91 Å
Volume 113.7 Å³ per formula unit, formation energy -6.39 eV per formula unit

Mg6CrSb
Space group Amm2 (No. 38), 16 atoms in the conventional cell
Cell: a = 5.029 Å, b = 6.301 Å, c = 10.762 Å
Mg ×4 at 0.0000 0.2423 0.0806; neighbours 8 Mg at 3.05–3.25 Å, 2 Cr at 3.07–3.16 Å, 2 Sb at 3.15 Å
Mg ×2 at 0.0000 0.5000 0.8351; neighbours 10 Mg at 3.08–3.14 Å, 2 Cr at 3.15 Å
Mg ×4 at 0.5000 0.2453 0.9146; neighbours 2 Sb at 3.04–3.20 Å, 2 Cr at 3.08 Å, 8 Mg at 3.08–3.21 Å
Mg ×2 at 0.5000 0.5000 0.6696; neighbours 10 Mg at 3.08–3.15 Å, 2 Sb at 3.15 Å
Cr ×2 at 0.0000 0.5000 0.3330; neighbours 2 Sb at 3.06 Å, 10 Mg at 3.07–3.16 Å
Sb ×2 at 0.5000 0.5000 0.1718; neighbours 10 Mg at 3.04–3.20 Å, 2 Cr at 3.06 Å
Volume 170.5 Å³ per formula unit, formation energy 0.26 eV per formula unit

Ce15B8N25
Space group R-3c (No. 167), 288 atoms in the conventional cell
Cell: a = 14.163 Å, c = 20.831 Å
B ×12 at 0.3333 0.6667 0.3323; neighbours 3 N at 1.44 Å
B ×36 at 0.1034 0.7952 0.4592; neighbours 3 N at 1.44–1.49 Å, 1 Ce at 2.73 Å
N ×6 at 0.6667 0.3333 0.8333; neighbours 6 Ce at 2.60 Å
N ×36 at 0.4577 0.3361 0.7852; neighbours 1 B at 1.47 Å, 5 Ce at 2.49–2.90 Å
N ×36 at 0.5263 0.0096 0.5782; neighbours 1 B at 1.49 Å, 5 Ce at 2.43–2.84 Å
N ×36 at 0.3174 0.7597 0.3345; neighbours 1 B at 1.44 Å, 5 Ce at 2.26–2.82 Å
N ×36 at 0.2648 0.3826 0.5106; neighbours 1 B at 1.44 Å, 5 Ce at 2.36–3.03 Å
Ce ×36 at 0.4914 0.8101 0.5959; neighbours 9 N at 2.36–3.03 Å
Ce ×36 at 0.2596 0.9997 0.6627; neighbours 8 N at 2.26–2.90 Å
Ce ×18 at 0.4826 0.8160 0.4167; neighbours 8 N at 2.40–2.68 Å, 2 B at 2.73 Å
Volume 603.1 Å³ per formula unit, formation energy -71.22 eV per formula unit

Co2Dy2I
Space group P6_3/mmc (No. 194), 10 atoms in the conventional cell
Cell: a = 3.959 Å, c = 16.601 Å
Dy ×4 at 0.0000 0.0000 0.6049; neighbours 6 Co at 2.85–2.90 Å, 3 I at 3.32 Å
Co ×4 at 0.6667 0.3333 0.0023; neighbours 3 Co at 2.29 Å, 6 Dy at 2.85–2.90 Å
I ×2 at 0.6667 0.3333 0.7500; neighbours 6 Dy at 3.32 Å
Volume 112.7 Å³ per formula unit, formation energy -3.14 eV per formula unit
Same arrangement of atoms: Co2Ho2I, Cu2La2I, Co2La2I, La2Os2I


Relaxed crystal structures (±0.05 eV/atom)

### Y3Ni
Space group Pnma (No. 62), 16 atoms in the conventional cell
Cell: a = 6.881 Å, b = 9.624 Å, c = 6.348 Å
Y ×8 at 0.6791 0.0668 0.3195
Y ×4 at 0.5337 0.2500 0.8585
Ni ×4 at 0.8911 0.2500 0.0517
Volume 105.1 Å³ per formula unit, formation energy -0.225 eV/atom

---

### EuBi3
Space group Pm-3m (No. 221), 4 atoms in the conventional cell
Cell: a = 4.957 Å
Eu ×1 at 0.5000 0.5000 0.5000
Bi ×3 at 0.5000 0.0000 0.0000
Volume 121.8 Å³ per formula unit, formation energy -0.581 eV/atom
Same arrangement of atoms: PuPb3, MgZn3, Cu3Sb, Lu3Np